## Crystal structure (calculated, ±0.05 eV/atom)

Ho3Pd2
Space group P4/mbm (No. 127), 10 atoms in the conventional cell
Cell: a = 7.670 Å, c = 3.886 Å
Ho ×4 at 0.1633 0.3367 0.5000; neighbours 6 Pd at 2.94–3.00 Å, 11 Ho at 3.47–4.06 Å
Ho ×2 at 0.5000 0.5000 0.0000; neighbours 4 Pd at 2.99 Å, 10 Ho at 3.47–3.89 Å
Pd ×4 at 0.8669 0.3669 0.0000; neighbours 1 Pd at 2.89 Å, 8 Ho at 2.94–3.00 Å
Volume 114.3 Å³ per formula unit, formation energy -0.763 eV/atom
Same arrangement of atoms: Ta3Ga2, Gd3Pd2, Hf3Si2, Dy3Pd2